Mixtures of solids and their lowest-energy products at 0 K (calculated, machine-learned potential)

ThF4 + BiF3: no products of lower energy found
FeF2 + 2 RbF = Rb2FeF4   -68 ± 5 kJ/mol
PuTe2 + EuTe: no products of lower energy found

* * *

CdI2 + CeI3: no products of lower energy found

GaI3 + HgI2: no products of lower energy found

* * *

ThBr4 + CuBr2: no products of lower energy found
2 Sb2Se3 + 5 Pt → 2 PtSb2 + 3 PtSe2   -385 ± 60 kJ/mol
P2O5 + MoO3 → MoP2O8   -106 ± 18 kJ/mol

* * *

HoF3 + 3 Na -> Ho + 3 NaF
Formation energies (kcal/mol): HoF3 -407.1; Na 0.0; Ho 0.0; NaF -137.7.
ΔE = 1×(0.0) + 3×(-137.7) − 1×(-407.1) − 3×(0.0) ≈ -6 ± 3 kcal/mol

TbN + Si3N4: no products of lower energy found

PbF4 + PtF4: no products of lower energy found